Crystal structures (computed, machine-learned potential, ±5 kJ/mol per atom)

### CaAl2Si2
Space group P-3m1 (No. 164), 5 atoms in the conventional cell
Cell: a = 4.124 Å, c = 7.086 Å
Ca ×1 at 0.0000 0.0000 0.0000
Al ×2 at 0.6667 0.3333 0.3700
Si ×2 at 0.6667 0.3333 0.7354
Volume 104.4 Å³ per formula unit, formation energy -157 kJ/mol
Same arrangement of atoms: Li2PrAs2, EuCd2P2, YbZn2P2, SrMn2P2

### Y5Tm11O24
Space group C2 (No. 5), 80 atoms in the conventional cell
Cell: a = 14.822 Å, b = 10.488 Å, c = 10.485 Å, β = 134.96 °
Y ×4 at 0.7503 0.2497 0.7504
Y ×2 at 0.0000 0.9683 0.5000
Y ×4 at 0.7494 0.2506 0.2489
Tm ×4 at 0.0326 0.7497 0.2825
Tm ×4 at 0.7501 0.4998 0.4678
Tm ×4 at 0.7503 0.5002 0.9682
Tm ×2 at 0.0000 0.5323 0.0000
Tm ×2 at 0.5000 0.9677 0.5000
Tm ×4 at 0.9677 0.2503 0.2176
Tm ×2 at 0.5000 0.5323 0.0000
O ×4 at 0.3487 0.1083 0.7182
O ×4 at 0.1521 0.8904 0.5206
O ×4 at 0.3808 0.6506 0.7389
O ×4 at 0.8799 0.8485 0.2371
O ×4 at 0.3806 0.8488 0.5220
O ×4 at 0.8813 0.6507 0.0228
O ×4 at 0.8917 0.6192 0.4907
O ×4 at 0.1081 0.8808 0.2071
O ×4 at 0.6095 0.6207 0.7097
O ×4 at 0.3918 0.8806 0.9907
O ×4 at 0.8493 0.3923 0.2186
O ×4 at 0.6508 0.6082 0.0203
Volume 576.7 Å³ per formula unit, formation energy -15291 kJ/mol

### ScTiPS2O12
Space group Cc (No. 9), 204 atoms in the conventional cell
Cell: a = 14.847 Å, b = 8.575 Å, c = 22.049 Å, β = 90.73 °
Sc ×4 at 0.9999 0.0040 0.6419
Sc ×4 at 0.1667 0.5029 0.3074
Sc ×4 at 0.8292 0.5001 0.9710
Ti ×4 at 0.0000 0.9994 0.3567
Ti ×4 at 0.1673 0.4929 0.0237
Ti ×4 at 0.8312 0.5210 0.6868
P ×4 at 0.8632 0.8552 0.7489
P ×4 at 0.1577 0.7858 0.4164
P ×4 at 0.6948 0.3448 0.0813
S ×4 at 0.9890 0.2868 0.7502
S ×4 at 0.6462 0.3744 0.7517
S ×4 at 0.0271 0.3441 0.4163
S ×4 at 0.3139 0.3716 0.4182
S ×4 at 0.8258 0.7755 0.0821
S ×4 at 0.9801 0.3692 0.0834
O ×4 at 0.0234 0.1886 0.7019
O ×4 at 0.3969 0.4357 0.6936
O ×4 at 0.0828 0.8775 0.7012
O ×4 at 0.9754 0.8074 0.3057
O ×4 at 0.6076 0.5506 0.3062
O ×4 at 0.9279 0.1177 0.3036
O ×4 at 0.1699 0.6812 0.3629
O ×4 at 0.0640 0.4099 0.3618
O ×4 at 0.2529 0.3801 0.3667
O ×4 at 0.1521 0.3158 0.9749
O ×4 at 0.2710 0.5684 0.9734
O ×4 at 0.0809 0.6136 0.9706
O ×4 at 0.8332 0.7008 0.0235
O ×4 at 0.7396 0.4097 0.0266
O ×4 at 0.9323 0.4121 0.0285
O ×4 at 0.8000 0.3341 0.6296
O ×4 at 0.9417 0.5511 0.6367
O ×4 at 0.7618 0.6418 0.6370
O ×4 at 0.9110 0.1486 0.5962
O ×4 at 0.9793 0.7990 0.5911
O ×4 at 0.6086 0.5736 0.5959
O ×4 at 0.0668 0.8727 0.4086
O ×4 at 0.0305 0.1715 0.4119
O ×4 at 0.3941 0.4697 0.4080
O ×4 at 0.0536 0.5881 0.2611
O ×4 at 0.1707 0.2861 0.2638
O ×4 at 0.2686 0.5969 0.2627
O ×4 at 0.2540 0.3955 0.0785
O ×4 at 0.1788 0.6692 0.0720
O ×4 at 0.0741 0.4243 0.0796
O ×4 at 0.7324 0.5967 0.9213
O ×4 at 0.8433 0.2887 0.9263
O ×4 at 0.9345 0.6061 0.9231
O ×4 at 0.9011 0.3542 0.7334
O ×4 at 0.8655 0.6740 0.7385
O ×4 at 0.7279 0.4643 0.7375
Volume 233.9 Å³ per formula unit, formation energy -3999 kJ/mol

### Na15Mg8Ta4P15S3O72
Space group P1 (No. 1), 117 atoms in the conventional cell
Cell: a = 8.756 Å, b = 8.757 Å, c = 21.687 Å, α = 89.33 °, β = 89.50 °, γ = 60.04 °
Na: neighbours 5 to 8 O at 2.23–3.03 Å
Mg: neighbours 6 O at 1.95–2.42 Å
Ta: neighbours 6 O at 1.89–2.10 Å
P: neighbours 4 O at 1.48–1.63 Å
S: neighbours 4 O at 1.44–1.50 Å
O: neighbours 0 to 1 P at 1.48–1.63 Å, 0 to 1 Mg at 1.95–2.42 Å, 0 to 1 S at 1.44–1.50 Å, 0 to 3 Na at 2.23–3.03 Å, 0 to 1 Ta at 1.89–2.10 Å
Volume 1440.4 Å³ per formula unit, formation energy -29924 kJ/mol

* * *

Crystal structure (±0.03 eV/atom)

Lu2MnGe4O12
Space group Cmme (No. 67), 76 atoms in the conventional cell
Cell: a = 13.816 Å, b = 13.906 Å, c = 4.924 Å
Lu ×4 at 0.2500 0.2500 0.5000; neighbours 6 O at 2.15–2.36 Å
Lu ×4 at 0.7500 0.0000 0.5000; neighbours 8 O at 2.29–2.33 Å
Mn ×4 at 0.5000 0.0000 0.5000; neighbours 6 O at 2.12–2.49 Å
Ge ×16 at 0.6138 0.8660 0.9939; neighbours 4 O at 1.71–1.82 Å
O ×8 at 0.5000 0.1327 0.8395; neighbours 2 Ge at 1.77 Å, 1 Mn at 2.49 Å
O ×8 at 0.6258 0.7500 0.8278; neighbours 2 Ge at 1.82 Å, 1 Lu at 2.36 Å
O ×16 at 0.6168 0.0508 0.2620; neighbours 1 Ge at 1.71 Å, 1 Mn at 2.12 Å, 1 Lu at 2.29 Å
O ×16 at 0.1976 0.1331 0.2535; neighbours 1 Ge at 1.72 Å, 2 Lu at 2.15–2.33 Å
Volume 236.5 Å³ per formula unit, formation energy -2.591 eV/atom